## Crystal structure (computed, ±0.03 eV/atom)

K2Ca2S3O12
Space group P2_13 (No. 198), 76 atoms in the conventional cell
Cell: a = 10.416 Å
K ×4 at 0.1875 0.6875 0.8125; neighbours 12 O at 2.81–3.54 Å
K ×4 at 0.4474 0.0526 0.9474; neighbours 12 O at 2.77–3.54 Å
Ca ×4 at 0.8271 0.8271 0.8271; neighbours 6 O at 2.28–2.36 Å
Ca ×4 at 0.0859 0.0859 0.0859; neighbours 6 O at 2.29–2.36 Å
S ×12 at 0.7692 0.1260 0.0067; neighbours 4 O at 1.47 Å
O ×12 at 0.7317 0.0733 0.1325; neighbours 1 S at 1.47 Å, 1 Ca at 2.36 Å, 2 K at 2.81–3.54 Å
O ×12 at 0.7758 0.0228 0.9110; neighbours 1 S at 1.47 Å, 1 Ca at 2.28 Å, 2 K at 2.92–3.46 Å
O ×12 at 0.4831 0.1042 0.6886; neighbours 1 S at 1.47 Å, 1 Ca at 2.36 Å, 2 K at 2.77–3.54 Å
O ×12 at 0.8278 0.7815 0.4636; neighbours 1 S at 1.47 Å, 1 Ca at 2.29 Å, 2 K at 2.91–3.24 Å
Volume 282.5 Å³ per formula unit, formation energy -2.359 eV/atom